# Crystal structures (computed, ±3 kJ/mol per atom)

BaTe2F10
Space group C2/c (No. 15), 52 atoms in the conventional cell
Cell: a = 17.176 Å, b = 4.798 Å, c = 10.118 Å, β = 111.58 °
Ba ×4 at 0.0000 0.9599 0.2500
Te ×8 at 0.6590 0.9494 0.0647
F ×8 at 0.7014 0.7524 0.2423
F ×8 at 0.6075 0.2121 0.1542
F ×8 at 0.5727 0.9374 0.3745
F ×8 at 0.6669 0.3972 0.4623
F ×8 at 0.5617 0.2529 0.5541
Volume 193.9 Å³ per formula unit, formation energy -3363 kJ/mol

BaTiF6
Space group R-3m (No. 166), 24 atoms in the conventional cell
Cell: a = 7.349 Å, c = 7.179 Å
Ba ×3 at 0.0000 0.0000 0.0000
Ti ×3 at 0.0000 0.0000 0.5000
F ×18 at 0.7671 0.8836 0.6563
Volume 111.9 Å³ per formula unit, formation energy -2992 kJ/mol

---

# Crystal structures (±0.03 eV/atom)

Ba3TiF12
Space group P1 (No. 1), 16 atoms in the conventional cell
Cell: a = 7.453 Å, b = 7.503 Å, c = 8.209 Å, α = 89.32 °, β = 68.61 °, γ = 89.69 °
Ba ×1 at 0.0051 0.4098 0.9946; neighbours 6 F at 2.39–2.82 Å
Ba ×1 at 0.4995 0.9151 0.0042; neighbours 8 F at 2.57–2.79 Å
Ba ×1 at 0.9968 0.1083 0.5000; neighbours 8 F at 2.46–2.82 Å
Ti ×1 at 0.0016 0.9059 0.0000; neighbours 6 F at 1.82–1.91 Å
F ×1 at 0.6386 0.1443 0.7547; neighbours 2 Ba at 2.57–2.74 Å
F ×1 at 0.3202 0.9122 0.3414; neighbours 2 Ba at 2.60–2.72 Å
F ×1 at 0.0468 0.3233 0.7042; neighbours 2 Ba at 2.39–2.47 Å
F ×1 at 0.6795 0.9064 0.6672; neighbours 2 Ba at 2.60–2.72 Å
F ×1 at 0.9592 0.8970 0.2332; neighbours 1 Ti at 1.82 Å, 1 Ba at 2.82 Å
F ×1 at 0.3557 0.1484 0.2445; neighbours 2 Ba at 2.57–2.75 Å
F ×1 at 0.1938 0.7263 0.9710; neighbours 1 Ti at 1.91 Å, 2 Ba at 2.73–2.79 Å
F ×1 at 0.8103 0.7264 0.0316; neighbours 1 Ti at 1.91 Å, 2 Ba at 2.74–2.79 Å
F ×1 at 0.8136 0.0795 0.0313; neighbours 1 Ti at 1.86 Å, 2 Ba at 2.73–2.82 Å
F ×1 at 0.1893 0.0798 0.9656; neighbours 1 Ti at 1.86 Å, 2 Ba at 2.73–2.79 Å
F ×1 at 0.9440 0.3197 0.2898; neighbours 2 Ba at 2.39–2.46 Å
F ×1 at 0.0458 0.8976 0.7667; neighbours 1 Ti at 1.82 Å, 1 Ba at 2.81 Å
Volume 427.4 Å³ per formula unit, formation energy -3.261 eV/atom

Ba2Ti2F11
Space group P3_2 (No. 145), 45 atoms in the conventional cell
Cell: a = 7.413 Å, c = 13.728 Å
Ba ×3 at 0.8553 0.8428 0.6701; neighbours 12 F at 2.65–3.17 Å
Ba ×3 at 0.5048 0.1225 0.8106; neighbours 12 F at 2.44–3.52 Å
Ti ×3 at 0.9173 0.6624 0.8998; neighbours 7 F at 1.90–2.22 Å
Ti ×3 at 0.1815 0.4809 0.7292; neighbours 6 F at 1.79–1.93 Å
F ×3 at 0.0156 0.7435 0.0467; neighbours 2 Ti at 1.90–2.13 Å, 2 Ba at 2.91–3.14 Å
F ×3 at 0.8220 0.3765 0.9383; neighbours 1 Ti at 1.94 Å, 3 Ba at 2.71–3.52 Å
F ×3 at 0.4602 0.1573 0.4682; neighbours 1 Ti at 1.96 Å, 2 Ba at 2.65–2.68 Å
F ×3 at 0.8736 0.9191 0.1893; neighbours 1 Ti at 1.97 Å, 3 Ba at 2.75–2.93 Å
F ×3 at 0.2533 0.2382 0.1737; neighbours 3 Ba at 2.44–2.91 Å
F ×3 at 0.5830 0.9339 0.0947; neighbours 2 Ti at 1.88–2.22 Å, 2 Ba at 2.88–3.45 Å
F ×3 at 0.7077 0.6842 0.9690; neighbours 1 Ti at 1.90 Å, 2 Ba at 2.69–3.02 Å
F ×3 at 0.3834 0.0890 0.0184; neighbours 1 Ti at 1.88 Å, 3 Ba at 2.96–3.17 Å
F ×3 at 0.2483 0.7578 0.9256; neighbours 2 Ti at 1.93–2.22 Å, 1 Ba at 2.88 Å
F ×3 at 0.2830 0.7171 0.3987; neighbours 1 Ti at 1.82 Å, 2 Ba at 2.90–2.98 Å
F ×3 at 0.1755 0.4068 0.8539; neighbours 1 Ti at 1.79 Å, 1 Ba at 2.69 Å
Volume 217.8 Å³ per formula unit, formation energy -3.767 eV/atom

BaZnTiF7
Space group P2_1/c (No. 14), 40 atoms in the conventional cell
Cell: a = 5.630 Å, b = 9.864 Å, c = 9.521 Å, β = 92.95 °
Ba ×4 at 0.2343 0.3156 0.5013; neighbours 12 F at 2.62–3.18 Å
Ti ×4 at 0.3049 0.6108 0.1897; neighbours 6 F at 1.87–2.02 Å
Zn ×4 at 0.8064 0.3991 0.1891; neighbours 6 F at 1.91–2.17 Å
F ×4 at 0.3813 0.4444 0.8796; neighbours 1 Zn at 1.96 Å, 1 Ti at 1.99 Å, 1 Ba at 2.95 Å
F ×4 at 0.1315 0.0552 0.6252; neighbours 1 Ti at 1.99 Å, 1 Zn at 2.01 Å, 1 Ba at 2.90 Å
F ×4 at 0.0170 0.7115 0.2485; neighbours 1 Ti at 2.00 Å, 1 Zn at 2.17 Å, 2 Ba at 2.85–2.89 Å
F ×4 at 0.6062 0.4591 0.6325; neighbours 1 Ti at 1.87 Å, 2 Ba at 2.74–2.77 Å
F ×4 at 0.2434 0.8062 0.5049; neighbours 1 Ti at 1.96 Å, 1 Zn at 2.07 Å, 2 Ba at 2.94–3.18 Å
F ×4 at 0.4748 0.7824 0.2513; neighbours 1 Ti at 2.02 Å, 1 Zn at 2.06 Å, 2 Ba at 2.96–3.00 Å
F ×4 at 0.1062 0.9607 0.1248; neighbours 1 Zn at 1.91 Å, 2 Ba at 2.62 Å
Volume 132.0 Å³ per formula unit, formation energy -3.528 eV/atom

BaTm2F8
Space group C2/m (No. 12), 22 atoms in the conventional cell
Cell: a = 6.898 Å, b = 10.388 Å, c = 4.231 Å, β = 99.71 °
Ba ×2 at 0.5000 0.5000 0.0000; neighbours 12 F at 2.70–2.91 Å
Tm ×4 at 0.5000 0.1761 0.5000; neighbours 8 F at 2.22–2.29 Å
F ×4 at 0.5000 0.7603 0.0000; neighbours 2 Tm at 2.22 Å, 1 Ba at 2.70 Å
F ×4 at 0.6074 0.0000 0.7754; neighbours 2 Tm at 2.23 Å, 1 Ba at 2.71 Å
F ×8 at 0.1875 0.1406 0.5632; neighbours 2 Tm at 2.25–2.29 Å, 2 Ba at 2.83–2.91 Å
Volume 149.4 Å³ per formula unit, formation energy -4.387 eV/atom

Ba2V2F11
Space group P3_2 (No. 145), 45 atoms in the conventional cell
Cell: a = 8.881 Å, c = 11.491 Å
Ba ×3 at 0.6494 0.1847 0.7051; neighbours 9 F at 2.49–3.04 Å
Ba ×3 at 0.1711 0.1973 0.8015; neighbours 7 F at 2.50–2.92 Å
V ×3 at 0.6213 0.7592 0.8817; neighbours 6 F at 1.83–2.10 Å
V ×3 at 0.9302 0.6784 0.7205; neighbours 6 F at 1.77–1.96 Å
F ×3 at 0.5478 0.8585 0.0154; neighbours 2 V at 1.88–2.03 Å
F ×3 at 0.7379 0.6863 0.9853; neighbours 1 V at 1.89 Å, 2 Ba at 2.67–2.81 Å
F ×3 at 0.4531 0.8737 0.5448; neighbours 1 V at 1.84 Å, 2 Ba at 2.91–3.04 Å
F ×3 at 0.3183 0.4402 0.1139; neighbours 1 V at 1.83 Å, 1 Ba at 2.57 Å
F ×3 at 0.8038 0.5150 0.1570; neighbours 3 Ba at 2.49–2.52 Å
F ×3 at 0.9684 0.2680 0.0821; neighbours 2 V at 1.89–2.02 Å
F ×3 at 0.2157 0.0912 0.0041; neighbours 3 Ba at 2.57–2.64 Å
F ×3 at 0.7055 0.1880 0.9436; neighbours 1 V at 1.80 Å, 2 Ba at 2.78 Å
F ×3 at 0.8407 0.9987 0.9235; neighbours 2 V at 1.96–2.10 Å, 1 Ba at 2.92 Å
F ×3 at 0.1471 0.1892 0.4857; neighbours 1 V at 1.77 Å, 1 Ba at 2.68 Å
F ×3 at 0.8720 0.5042 0.8216; neighbours 1 V at 1.79 Å, 1 Ba at 2.85 Å
Volume 261.6 Å³ per formula unit, formation energy -3.448 eV/atom

Ba2YV2F11
Space group P3_2 (No. 145), 48 atoms in the conventional cell
Cell: a = 7.759 Å, c = 13.428 Å
Ba ×3 at 0.2240 0.5069 0.6625; neighbours 10 F at 2.58–3.10 Å
Ba ×3 at 0.8793 0.8731 0.7877; neighbours 10 F at 2.58–3.28 Å
Y ×3 at 0.7740 0.3328 0.8949; neighbours 7 F at 2.11–2.49 Å
V ×3 at 0.2814 0.3281 0.8872; neighbours 6 F at 2.02–2.17 Å
V ×3 at 0.4272 0.0526 0.7164; neighbours 6 F at 2.04–2.14 Å
F ×3 at 0.3247 0.4331 0.0306; neighbours 2 V at 2.04 Å, 2 Ba at 2.78–2.87 Å
F ×3 at 0.1449 0.0448 0.9456; neighbours 1 V at 2.06 Å, 3 Ba at 2.79–2.86 Å
F ×3 at 0.7626 0.7436 0.5056; neighbours 1 V at 2.17 Å, 1 Y at 2.21 Å, 2 Ba at 2.62–3.10 Å
F ×3 at 0.2592 0.6568 0.1773; neighbours 1 V at 2.02 Å, 2 Ba at 2.58–2.61 Å
F ×3 at 0.6408 0.0090 0.1919; neighbours 1 Y at 2.13 Å, 2 Ba at 2.60–2.69 Å
F ×3 at 0.9268 0.7172 0.0828; neighbours 2 V at 2.07 Å, 2 Ba at 2.82–2.95 Å
F ×3 at 0.9693 0.3851 0.0150; neighbours 1 Y at 2.11 Å, 2 Ba at 2.58–2.79 Å
F ×3 at 0.6770 0.8501 0.0054; neighbours 1 V at 2.07 Å, 3 Ba at 2.78–3.28 Å
F ×3 at 0.6031 0.4905 0.8979; neighbours 2 V at 2.12–2.17 Å, 1 Y at 2.21 Å, 1 Ba at 3.04 Å
F ×3 at 0.6863 0.4006 0.3902; neighbours 1 V at 2.14 Å, 2 Y at 2.34–2.49 Å
F ×3 at 0.4949 0.0574 0.8671; neighbours 1 V at 2.09 Å, 1 Y at 2.18 Å, 1 Ba at 2.62 Å
Volume 233.4 Å³ per formula unit, formation energy -3.729 eV/atom